Crystal structures (calculated, ±0.7 kcal/mol per atom)

### CuCO3
Space group Cm (No. 8), 10 atoms in the conventional cell
Cell: a = 8.013 Å, b = 4.764 Å, c = 2.993 Å, β = 99.36 °
Cu ×2; neighbours 5 O at 1.95–2.21 Å
C ×2; neighbours 3 O at 1.22–1.32 Å
O ×4; neighbours 1 C at 1.32 Å, 2 Cu at 1.95–1.98 Å
O ×2; neighbours 1 C at 1.22 Å, 1 Cu at 2.21 Å
Volume 56.4 Å³ per formula unit, formation energy -131 kcal/mol

### CuC4O8
Space group P-1 (No. 2), 26 atoms in the conventional cell
Cell: a = 6.803 Å, b = 7.586 Å, c = 8.370 Å, α = 92.04 °, β = 99.83 °, γ = 90.61 °
Cu ×1; neighbours 2 O at 1.87 Å
Cu ×1; neighbours 2 O at 1.85 Å
C ×2; neighbours 2 O at 1.24 Å
C ×2; neighbours 2 O at 1.16 Å
C ×2; neighbours 2 O at 1.16 Å
C ×2; neighbours 2 O at 1.16 Å
O ×2; neighbours 1 C at 1.24 Å, 1 Cu at 1.87 Å
O ×2; neighbours 1 C at 1.16 Å
O ×2; neighbours 1 C at 1.16 Å
O ×2; neighbours 1 C at 1.25 Å, 1 Cu at 1.85 Å
O ×2; neighbours 1 C at 1.16 Å
O ×2; neighbours 1 C at 1.16 Å
O ×2; neighbours 1 C at 1.16 Å
O ×2; neighbours 1 C at 1.16 Å
Volume 212.6 Å³ per formula unit, formation energy -339 kcal/mol

### CuCO3
Space group P2_1/c (No. 14), 20 atoms in the conventional cell
Cell: a = 6.986 Å, b = 3.446 Å, c = 10.341 Å, β = 126.28 °
Cu ×4; neighbours 5 O at 1.89–2.19 Å
C ×4; neighbours 3 O at 1.25–1.31 Å
O ×4; neighbours 1 C at 1.31 Å, 2 Cu at 1.93–2.04 Å
O ×4; neighbours 1 C at 1.25 Å, 1 Cu at 1.89 Å
O ×4; neighbours 1 C at 1.28 Å, 2 Cu at 1.99–2.19 Å
Volume 50.2 Å³ per formula unit, formation energy -137 kcal/mol